Crystal structure (computed, ±1.2 kcal/mol per atom)

HoZnSn2
Space group P4/nmm (No. 129), 8 atoms in the conventional cell, origin choice 2
Cell: a = 4.292 Å, c = 9.687 Å
Ho ×2 at 0.2500 0.2500 0.7502; neighbours 8 Sn at 3.10–3.23 Å, 4 Zn at 3.24 Å, 4 Ho at 4.29 Å
Zn ×2 at 0.2500 0.7500 0.5000; neighbours 4 Sn at 2.80 Å, 4 Zn at 3.04 Å, 4 Ho at 3.24 Å
Sn ×2 at 0.2500 0.7500 0.0000; neighbours 4 Sn at 3.04 Å, 4 Ho at 3.23 Å
Sn ×2 at 0.2500 0.2500 0.3140; neighbours 4 Zn at 2.80 Å, 4 Ho at 3.10 Å
Volume 89.2 Å³ per formula unit, formation energy −51 kcal/mol
Same arrangement of atoms: NdAuSb2, UPdAs2, LuCuSb2, CeAuSb2